Relaxed crystal structures (calculated, ±0.04 eV/atom)

Ca10AlTi8TaSi10O50
Space group P1 (No. 1), 80 atoms in the conventional cell
Cell: a = 6.539 Å, b = 7.128 Å, c = 22.191 Å, α = 87.55 °, β = 82.06 °, γ = 66.96 °
Ca: neighbours 7 to 9 O at 2.18–3.15 Å
Ta: neighbours 5 O at 1.73–2.05 Å
Ti: neighbours 6 O at 1.73–2.62 Å
Al: neighbours 5 O at 1.76–1.99 Å
Si: neighbours 4 O at 1.58–1.69 Å
O: neighbours 0 to 1 O at 1.51 Å, 0 to 1 Si at 1.58–1.69 Å, 0 to 2 Ti at 1.73–2.62 Å, 1 to 3 Ca at 2.18–3.15 Å, 0 to 1 Al at 1.76–1.99 Å, 0 to 1 Ta at 1.73–2.05 Å
Volume 942.5 Å³ per formula unit, formation energy -3.241 eV/atom

TlCa5Al11Si13O48
Space group P1 (No. 1), 78 atoms in the conventional cell
Cell: a = 12.037 Å, b = 12.229 Å, c = 12.402 Å, α = 89.56 °, β = 89.47 °, γ = 88.74 °
Ca: neighbours 5 to 6 O at 2.19–2.88 Å
Al: neighbours 4 O at 1.66–1.81 Å
Tl: neighbours 4 O at 2.55–3.08 Å
Si: neighbours 4 O at 1.56–1.68 Å
O: neighbours 0 to 2 Si at 1.56–1.68 Å, 0 to 2 Al at 1.66–1.81 Å, 0 to 2 Ca at 2.19–2.88 Å, 0 to 1 Tl at 2.55–3.08 Å
Volume 1825.0 Å³ per formula unit, formation energy -3.169 eV/atom

Ca4Al2USi3O15
Space group R-3m (No. 166), 75 atoms in the conventional cell
Cell: a = 5.115 Å, c = 31.245 Å
Ca ×6 at 0.0000 0.0000 0.5992; neighbours 12 O at 2.55–2.57 Å
Ca ×6 at 0.6667 0.3333 0.5329; neighbours 12 O at 2.53–2.58 Å
U ×3 at 0.3333 0.6667 0.6667; neighbours 12 O at 2.54–2.56 Å
Al ×6 at 0.6667 0.3333 0.6316; neighbours 6 O at 1.84 Å
Si ×6 at 0.3333 0.6667 0.5651; neighbours 6 O at 1.76–1.79 Å
Si ×3 at 0.0000 0.0000 0.5000; neighbours 6 O at 1.79 Å
O ×18 at 0.5080 0.4920 0.4009; neighbours 1 Si at 1.76 Å, 1 Al at 1.85 Å, 1 U at 2.54 Å, 3 Ca at 2.56–2.58 Å
O ×18 at 0.8336 0.1664 0.4673; neighbours 2 Si at 1.79 Å, 4 Ca at 2.53–2.56 Å
O ×9 at 0.1667 0.8333 0.3333; neighbours 2 Al at 1.84 Å, 2 U at 2.56 Å, 2 Ca at 2.57 Å
Volume 236.0 Å³ per formula unit, formation energy -3.339 eV/atom

CaAl2W2Si2O8
Space group P2_12_12_1 (No. 19), 120 atoms in the conventional cell
Cell: a = 8.558 Å, b = 14.651 Å, c = 15.512 Å
Ca ×4 at 0.3453 0.1429 0.5880; neighbours 3 O at 2.39–2.61 Å
Ca ×4 at 0.1024 0.6405 0.4515; neighbours 4 O at 2.43–2.88 Å
Al ×4 at 0.6680 0.1099 0.7273; neighbours 4 O at 1.71–1.78 Å
Al ×4 at 0.5323 0.6482 0.4908; neighbours 4 O at 1.73–1.78 Å
Al ×4 at 0.7429 0.6199 0.2436; neighbours 4 O at 1.72–1.81 Å
Al ×4 at 0.5033 0.3807 0.4892; neighbours 4 O at 1.74–1.77 Å
Si ×4 at 0.5493 0.5126 0.6312; neighbours 4 O at 1.60–1.64 Å
Si ×4 at 0.7260 0.2432 0.5951; neighbours 4 O at 1.62–1.65 Å
Si ×4 at 0.4660 0.5169 0.3506; neighbours 4 O at 1.62–1.65 Å
Si ×4 at 0.2952 0.7502 0.6209; neighbours 4 O at 1.60–1.63 Å
W ×4 at 0.1106 0.5475 0.6478; neighbours 2 O at 2.20–2.42 Å, 3 W at 2.33–2.62 Å
W ×4 at 0.1576 0.4344 0.5288; neighbours 3 W at 2.29–2.53 Å, 2 O at 2.38–2.46 Å
W ×4 at 0.5372 0.1259 0.3526; neighbours 2 O at 2.21–2.43 Å, 3 W at 2.29–2.62 Å
W ×4 at 0.6059 0.4985 0.0681; neighbours 3 W at 2.33–2.55 Å, 2 O at 2.37–2.46 Å
O ×4 at 0.8598 0.6631 0.3245; neighbours 1 Si at 1.62 Å, 1 Al at 1.72 Å, 1 Ca at 2.88 Å
O ×4 at 0.5770 0.4408 0.3994; neighbours 1 Si at 1.65 Å, 1 Al at 1.77 Å, 1 Ca at 2.61 Å
O ×4 at 0.6734 0.7087 0.1724; neighbours 1 Si at 1.64 Å, 1 Al at 1.81 Å, 1 W at 2.21 Å
O ×4 at 0.1522 0.7715 0.5571; neighbours 1 Si at 1.60 Å, 1 Al at 1.73 Å, 1 Ca at 2.56 Å
O ×4 at 0.2385 0.6710 0.6880; neighbours 1 Si at 1.63 Å, 1 Al at 1.78 Å, 1 W at 2.20 Å
O ×4 at 0.4788 0.5576 0.7165; neighbours 1 Si at 1.60 Å, 1 Al at 1.71 Å
O ×4 at 0.5673 0.5819 0.2872; neighbours 1 Si at 1.62 Å, 1 Al at 1.74 Å, 1 W at 2.43 Å
O ×4 at 0.5917 0.1852 0.6482; neighbours 1 Si at 1.65 Å, 1 Al at 1.77 Å, 1 Ca at 2.39 Å
O ×4 at 0.6390 0.5779 0.5609; neighbours 1 Si at 1.64 Å, 1 Al at 1.75 Å, 1 W at 2.46 Å
O ×4 at 0.3287 0.3307 0.4574; neighbours 1 Si at 1.62 Å, 1 Al at 1.74 Å, 1 W at 2.38 Å
O ×4 at 0.8045 0.5470 0.1640; neighbours 1 Si at 1.61 Å, 1 Al at 1.72 Å, 1 W at 2.37 Å
O ×4 at 0.3979 0.5889 0.4233; neighbours 1 Si at 1.65 Å, 1 Al at 1.78 Å, 1 Ca at 2.68 Å
O ×4 at 0.9418 0.7764 0.4386; neighbours 1 Si at 1.60 Å, 1 Al at 1.74 Å, 1 Ca at 2.43 Å
O ×4 at 0.3260 0.4633 0.2992; neighbours 1 Si at 1.64 Å, 1 Al at 1.77 Å, 1 W at 2.42 Å
O ×4 at 0.4330 0.4502 0.5721; neighbours 1 Si at 1.63 Å, 1 Al at 1.75 Å, 1 W at 2.46 Å
O ×4 at 0.6591 0.3147 0.5248; neighbours 1 Si at 1.62 Å, 1 Al at 1.74 Å, 1 Ca at 2.45 Å
Volume 243.1 Å³ per formula unit, formation energy -2.291 eV/atom